Relaxed crystal structure (computed, from a machine-learned potential, ±0.7 kcal/mol per atom)

BiO2
Space group P1 (No. 1), 48 atoms in the conventional cell
Cell: a = 6.034 Å, b = 6.051 Å, c = 21.445 Å, α = 84.50 °, β = 84.43 °, γ = 69.31 °
Bi ×1; neighbours 6 O at 2.03–2.27 Å
Bi ×1; neighbours 6 O at 2.23–2.42 Å
Bi ×1; neighbours 6 O at 2.02–2.28 Å
Bi ×1; neighbours 6 O at 2.20–2.38 Å
Bi ×1; neighbours 6 O at 1.99–2.22 Å
Bi ×1; neighbours 6 O at 2.26–2.36 Å
Bi ×1; neighbours 6 O at 2.07–2.23 Å
Bi ×1; neighbours 6 O at 2.05–2.17 Å
Bi ×1; neighbours 6 O at 2.06–2.18 Å
Bi ×1; neighbours 6 O at 2.17–2.45 Å
Bi ×1; neighbours 6 O at 2.25–2.38 Å
Bi ×1; neighbours 6 O at 2.23–2.51 Å
Bi ×1; neighbours 6 O at 2.19–2.70 Å
Bi ×1; neighbours 6 O at 2.03–2.28 Å
Bi ×1; neighbours 6 O at 2.07–2.21 Å
Bi ×1; neighbours 7 O at 2.18–2.68 Å
O ×1; neighbours 3 Bi at 2.10–2.46 Å
O ×1; neighbours 3 Bi at 2.15–2.42 Å
O ×1; neighbours 3 Bi at 2.11–2.43 Å
O ×1; neighbours 3 Bi at 2.21–2.28 Å
O ×1; neighbours 3 Bi at 2.17–2.36 Å
O ×1; neighbours 3 Bi at 2.08–2.30 Å
O ×1; neighbours 3 Bi at 2.03–2.38 Å
O ×1; neighbours 3 Bi at 2.15–2.32 Å
O ×1; neighbours 3 Bi at 2.04–2.32 Å
O ×1; neighbours 3 Bi at 2.13–2.56 Å
O ×1; neighbours 3 Bi at 2.16–2.29 Å
O ×1; neighbours 3 Bi at 2.02–2.40 Å
O ×1; neighbours 3 Bi at 2.17–2.25 Å
O ×1; neighbours 3 Bi at 2.14–2.35 Å
O ×1; neighbours 3 Bi at 1.99–2.45 Å
O ×1; neighbours 3 Bi at 2.09–2.36 Å
O ×1; neighbours 3 Bi at 2.06–2.38 Å
O ×1; neighbours 3 Bi at 2.17–2.27 Å
O ×1; neighbours 3 Bi at 2.07–2.34 Å
O ×1; neighbours 3 Bi at 2.05–2.34 Å
O ×1; neighbours 3 Bi at 2.09–2.38 Å
O ×1; neighbours 3 Bi at 2.14–2.48 Å
O ×1; neighbours 3 Bi at 2.18–2.28 Å
O ×1; neighbours 3 Bi at 2.18–2.28 Å
O ×1; neighbours 3 Bi at 2.13–2.70 Å
O ×1; neighbours 3 Bi at 2.07–2.32 Å
O ×1; neighbours 3 Bi at 2.07–2.35 Å
O ×1; neighbours 3 Bi at 2.14–2.35 Å
O ×1; neighbours 4 Bi at 2.07–2.68 Å
O ×1; neighbours 3 Bi at 2.11–2.36 Å
O ×1; neighbours 3 Bi at 2.03–2.40 Å
O ×1; neighbours 3 Bi at 2.09–2.38 Å
Volume 45.5 Å³ per formula unit, formation energy -61 kcal/mol